Crystal structures (computed, from a machine-learned potential, ±0.7 kcal/mol per atom)

Li4Fe5O10
Space group P1 (No. 1), 19 atoms in the conventional cell
Cell: a = 5.052 Å, b = 5.074 Å, c = 7.750 Å, α = 108.76 °, β = 101.45 °, γ = 100.92 °
Li ×1 at 0.2164 0.9222 0.4190; neighbours 6 O at 2.04–2.28 Å
Li ×1 at 0.5035 0.4977 0.5049; neighbours 6 O at 2.00–2.24 Å
Li ×1 at 0.6200 0.7171 0.2243; neighbours 6 O at 2.00–2.31 Å
Li ×1 at 0.7717 0.0990 0.5939; neighbours 6 O at 2.02–2.25 Å
Fe ×1 at 0.1020 0.7207 0.6876; neighbours 6 O at 1.90–2.16 Å
Fe ×1 at 0.0014 0.4904 0.9904; neighbours 6 O at 1.94–2.08 Å
Fe ×1 at 0.6805 0.8699 0.8867; neighbours 6 O at 1.91–2.15 Å
Fe ×1 at 0.3060 0.1077 0.1090; neighbours 6 O at 1.97–2.08 Å
Fe ×1 at 0.8983 0.3117 0.3126; neighbours 6 O at 1.76–2.24 Å
O ×1 at 0.0400 0.0957 0.8623; neighbours 4 Fe at 2.00–2.08 Å, 1 Li at 2.25 Å
O ×1 at 0.1120 0.3075 0.5200; neighbours 2 Fe at 1.76–2.10 Å, 3 Li at 2.07–2.12 Å
O ×1 at 0.3388 0.7223 0.9527; neighbours 4 Fe at 1.98–2.16 Å, 1 Li at 2.31 Å
O ×1 at 0.2230 0.4740 0.2343; neighbours 3 Fe at 1.97–2.03 Å, 3 Li at 2.18–2.28 Å
O ×1 at 0.4566 0.8766 0.6599; neighbours 2 Fe at 1.90 Å, 3 Li at 2.00–2.12 Å
O ×1 at 0.5599 0.1113 0.3394; neighbours 2 Fe at 1.90–1.97 Å, 4 Li at 2.02–2.12 Å
O ×1 at 0.7852 0.5186 0.7634; neighbours 3 Fe at 1.94–2.02 Å, 2 Li at 2.09–2.17 Å
O ×1 at 0.6788 0.2880 0.0731; neighbours 4 Fe at 1.92–2.15 Å, 1 Li at 2.22 Å
O ×1 at 0.8642 0.6971 0.4535; neighbours 2 Fe at 1.92–1.97 Å, 4 Li at 2.00–2.17 Å
O ×1 at 0.9519 0.8875 0.1378; neighbours 4 Fe at 2.02–2.24 Å, 2 Li at 2.07–2.25 Å
Volume 177.4 Å³ per formula unit, formation energy -801 kcal/mol

Li3Fe3O8
Space group Imm2 (No. 44), 28 atoms in the conventional cell
Cell: a = 5.654 Å, b = 5.657 Å, c = 8.235 Å
Li ×4 at 0.0000 0.7441 0.2506; neighbours 6 O at 1.97–2.05 Å
Li ×2 at 0.5000 0.0000 0.1367; neighbours 4 O at 1.89–1.95 Å
Fe ×4 at 0.7554 0.0000 0.4932; neighbours 6 O at 1.71–1.94 Å
Fe ×2 at 0.5000 0.5000 0.3569; neighbours 4 O at 1.81–1.94 Å
O ×4 at 0.0000 0.2706 0.0017; neighbours 3 Fe at 1.94 Å, 1 Li at 2.05 Å
O ×4 at 0.7546 0.0000 0.2859; neighbours 1 Fe at 1.71 Å, 3 Li at 1.89–2.03 Å
O ×4 at 0.7540 0.5000 0.2238; neighbours 2 Fe at 1.81–1.90 Å, 2 Li at 1.97 Å
O ×4 at 0.0000 0.7804 0.4980; neighbours 2 Fe at 1.86 Å, 2 Li at 1.95–2.05 Å
Volume 131.7 Å³ per formula unit, formation energy -500 kcal/mol

LiFeO3
Space group C2/m (No. 12), 20 atoms in the conventional cell
Cell: a = 12.373 Å, b = 2.791 Å, c = 5.839 Å, β = 102.32 °
Li ×2 at 0.5000 0.0000 0.0000; neighbours 6 O at 2.05–2.09 Å
Li ×2 at 0.5000 0.0000 0.5000; neighbours 6 O at 2.03–2.16 Å
Fe ×4 at 0.1670 0.0000 0.8175; neighbours 6 O at 1.72–1.98 Å
O ×4 at 0.4753 0.5000 0.2409; neighbours 1 Fe at 1.72 Å, 4 Li at 2.03–2.05 Å
O ×4 at 0.3278 0.0000 0.9549; neighbours 3 Fe at 1.92–1.98 Å, 1 Li at 2.09 Å
O ×4 at 0.3228 0.0000 0.3760; neighbours 2 Fe at 1.82 Å, 1 Li at 2.16 Å
Volume 49.3 Å³ per formula unit, formation energy -161 kcal/mol

LiFe2O4
Space group P1 (No. 1), 56 atoms in the conventional cell
Cell: a = 8.163 Å, b = 8.179 Å, c = 8.227 Å, α = 90.09 °, β = 90.24 °, γ = 90.03 °
Li ×1 at 0.3759 0.1261 0.1204; neighbours 6 O at 2.04–2.13 Å
Li ×1 at 0.7482 0.2522 0.2487; neighbours 4 O at 1.92–1.96 Å
Li ×1 at 0.2484 0.7476 0.2533; neighbours 4 O at 1.91–1.97 Å
Li ×1 at 0.8814 0.8733 0.3745; neighbours 6 O at 2.03–2.15 Å
Li ×1 at 0.6185 0.3758 0.6302; neighbours 6 O at 2.02–2.12 Å
Li ×1 at 0.2479 0.2495 0.7513; neighbours 4 O at 1.88–1.96 Å
Li ×1 at 0.7479 0.7521 0.7548; neighbours 4 O at 1.92–1.95 Å
Li ×1 at 0.1252 0.6249 0.8737; neighbours 6 O at 2.03–2.09 Å
Fe ×1 at 0.5050 0.5000 0.9967; neighbours 4 O at 1.85–1.91 Å
Fe ×1 at 0.1304 0.3746 0.1103; neighbours 6 O at 1.86–2.12 Å
Fe ×1 at 0.8836 0.6231 0.1191; neighbours 6 O at 1.76–1.99 Å
Fe ×1 at 0.6244 0.8819 0.1313; neighbours 6 O at 1.93–2.08 Å
Fe ×1 at 0.1180 0.1169 0.3683; neighbours 6 O at 1.90–2.07 Å
Fe ×1 at 0.3833 0.3736 0.3783; neighbours 6 O at 1.77–2.01 Å
Fe ×1 at 0.6303 0.6240 0.3856; neighbours 6 O at 1.95–2.08 Å
Fe ×1 at 0.0076 0.5023 0.4962; neighbours 4 O at 1.86–1.91 Å
Fe ×1 at 0.4964 0.0009 0.5041; neighbours 4 O at 1.86–1.94 Å
Fe ×1 at 0.8702 0.1261 0.6115; neighbours 6 O at 1.86–2.11 Å
Fe ×1 at 0.1194 0.8761 0.6217; neighbours 6 O at 1.76–1.99 Å
Fe ×1 at 0.3796 0.6199 0.6271; neighbours 6 O at 1.78–2.00 Å
Fe ×1 at 0.8802 0.3806 0.8677; neighbours 6 O at 1.90–2.07 Å
Fe ×1 at 0.6181 0.1221 0.8797; neighbours 6 O at 1.79–1.97 Å
Fe ×1 at 0.3765 0.8778 0.8811; neighbours 6 O at 1.76–1.98 Å
Fe ×1 at 0.9997 0.9966 0.9948; neighbours 4 O at 1.85–1.90 Å
O ×1 at 0.3822 0.8695 0.0950; neighbours 2 Fe at 1.76–2.00 Å, 2 Li at 1.97–2.11 Å
O ×1 at 0.6240 0.1151 0.0967; neighbours 2 Fe at 1.79–1.93 Å, 2 Li at 1.96–2.04 Å
O ×1 at 0.8824 0.3987 0.1181; neighbours 3 Fe at 1.84–2.07 Å, 1 Li at 1.95 Å
O ×1 at 0.0986 0.6194 0.1244; neighbours 2 Fe at 1.76–2.02 Å, 2 Li at 1.92–2.08 Å
O ×1 at 0.8692 0.8560 0.1218; neighbours 3 Fe at 1.89–2.01 Å, 1 Li at 2.09 Å
O ×1 at 0.6400 0.6323 0.1333; neighbours 4 Fe at 1.91–2.08 Å
O ×1 at 0.3679 0.3856 0.1348; neighbours 3 Fe at 1.85–2.01 Å, 1 Li at 2.13 Å
O ×1 at 0.1232 0.1297 0.1309; neighbours 3 Fe at 1.85–2.01 Å, 1 Li at 2.07 Å
O ×1 at 0.6179 0.8686 0.3664; neighbours 3 Fe at 1.86–2.01 Å, 1 Li at 2.15 Å
O ×1 at 0.8683 0.6227 0.3593; neighbours 3 Fe at 1.88–1.98 Å, 1 Li at 2.06 Å
O ×1 at 0.1439 0.3672 0.3674; neighbours 4 Fe at 1.89–2.12 Å
O ×1 at 0.3688 0.1397 0.3777; neighbours 3 Fe at 1.86–2.06 Å, 1 Li at 2.12 Å
O ×1 at 0.6000 0.3838 0.3817; neighbours 2 Fe at 1.77–1.98 Å, 2 Li at 1.96–2.05 Å
O ×1 at 0.3809 0.6131 0.3986; neighbours 3 Fe at 1.88–2.04 Å, 1 Li at 1.95 Å
O ×1 at 0.1314 0.8816 0.4042; neighbours 2 Fe at 1.79–1.95 Å, 2 Li at 1.91–2.06 Å
O ×1 at 0.8857 0.1207 0.3856; neighbours 2 Fe at 1.86–1.90 Å, 2 Li at 1.92–2.03 Å
O ×1 at 0.5994 0.6277 0.6200; neighbours 2 Fe at 1.80–1.95 Å, 2 Li at 1.93–2.07 Å
O ×1 at 0.3697 0.4032 0.6174; neighbours 2 Fe at 1.78–1.99 Å, 2 Li at 1.95–2.05 Å
O ×1 at 0.1182 0.1012 0.6191; neighbours 3 Fe at 1.84–2.07 Å, 1 Li at 1.94 Å
O ×1 at 0.9044 0.8777 0.6280; neighbours 2 Fe at 1.76–2.06 Å, 2 Li at 1.95–2.09 Å
O ×1 at 0.1414 0.6432 0.6257; neighbours 3 Fe at 1.91–1.95 Å, 1 Li at 2.05 Å
O ×1 at 0.3626 0.8630 0.6410; neighbours 4 Fe at 1.94–2.00 Å
O ×1 at 0.6312 0.1203 0.6449; neighbours 3 Fe at 1.87–1.97 Å, 1 Li at 2.10 Å
O ×1 at 0.8786 0.3720 0.6298; neighbours 3 Fe at 1.86–2.02 Å, 1 Li at 2.12 Å
O ×1 at 0.3795 0.6395 0.8583; neighbours 3 Fe at 1.91–1.96 Å, 1 Li at 2.08 Å
O ×1 at 0.1432 0.8773 0.8585; neighbours 3 Fe at 1.89–1.96 Å, 1 Li at 2.07 Å
O ×1 at 0.8587 0.1296 0.8671; neighbours 4 Fe at 1.90–2.11 Å
O ×1 at 0.6301 0.3541 0.8745; neighbours 3 Fe at 1.87–2.05 Å, 1 Li at 2.02 Å
O ×1 at 0.3940 0.1030 0.8727; neighbours 2 Fe at 1.84 Å, 2 Li at 1.96–2.05 Å
O ×1 at 0.6057 0.8919 0.8798; neighbours 3 Fe at 1.87–2.08 Å, 1 Li at 1.93 Å
O ×1 at 0.8707 0.6174 0.9016; neighbours 2 Fe at 1.79–1.96 Å, 2 Li at 1.92–2.09 Å
O ×1 at 0.1121 0.3770 0.8851; neighbours 2 Fe at 1.86–1.90 Å, 2 Li at 1.88–2.03 Å
Volume 68.7 Å³ per formula unit, formation energy -271 kcal/mol

Li21Fe4O16
Space group C2 (No. 5), 82 atoms in the conventional cell
Cell: a = 8.924 Å, b = 9.291 Å, c = 9.262 Å, β = 90.27 °
Li ×4 at 0.2056 0.2571 0.7361; neighbours 4 O at 1.89–2.09 Å
Li ×4 at 0.2052 0.2507 0.2453; neighbours 4 O at 1.94–2.12 Å
Li ×4 at 0.7758 0.5044 0.7772; neighbours 4 O at 1.89–2.11 Å
Li ×4 at 0.7220 0.5021 0.0261; neighbours 4 O at 1.89–2.04 Å
Li ×4 at 0.7770 0.5002 0.2790; neighbours 4 O at 1.85–2.04 Å
Li ×4 at 0.7472 0.5027 0.5300; neighbours 4 O at 1.84–1.95 Å
Li ×4 at 0.9965 0.0233 0.7608; neighbours 4 O at 1.94–2.06 Å
Li ×4 at 0.2117 0.7549 0.0102; neighbours 4 O at 1.89–2.05 Å
Li ×2 at 0.0000 0.9656 0.5000; neighbours 4 O at 1.99–2.08 Å
Li ×4 at 0.2141 0.7520 0.5080; neighbours 4 O at 1.91–2.09 Å
Li ×2 at 0.0000 0.5226 0.0000; neighbours 4 O at 2.02 Å
Li ×2 at 0.0000 0.5175 0.5000; neighbours 4 O at 1.97–2.02 Å
Fe ×2 at 0.0000 0.2470 0.0000; neighbours 4 O at 1.89 Å
Fe ×2 at 0.0000 0.2444 0.5000; neighbours 4 O at 1.94–1.99 Å
Fe ×4 at 0.9996 0.7445 0.7524; neighbours 4 O at 1.88–1.92 Å
O ×4 at 0.8707 0.6315 0.6375; neighbours 1 Fe at 1.88 Å, 5 Li at 1.90–2.09 Å
O ×4 at 0.8659 0.6328 0.1357; neighbours 1 Fe at 1.89 Å, 5 Li at 1.89–2.07 Å
O ×4 at 0.8565 0.3779 0.4174; neighbours 5 Li at 1.84–1.97 Å, 1 Fe at 1.94 Å
O ×4 at 0.1303 0.1326 0.8852; neighbours 1 Fe at 1.90 Å, 5 Li at 1.93–2.05 Å
O ×4 at 0.6340 0.6131 0.3915; neighbours 6 Li at 1.93–2.09 Å, 1 Fe at 1.99 Å
O ×4 at 0.8618 0.3741 0.9110; neighbours 5 Li at 1.89–2.03 Å, 1 Fe at 1.89 Å
O ×4 at 0.6365 0.3725 0.1603; neighbours 1 Fe at 1.88 Å, 5 Li at 1.89–2.04 Å
O ×4 at 0.6279 0.3773 0.6524; neighbours 1 Fe at 1.92 Å, 6 Li at 1.94–2.12 Å
Volume 383.9 Å³ per formula unit, formation energy -1893 kcal/mol

Li5Fe5O12
Space group P1 (No. 1), 22 atoms in the conventional cell
Cell: a = 4.936 Å, b = 4.971 Å, c = 9.769 Å, α = 88.36 °, β = 88.98 °, γ = 60.79 °
Li ×1 at 0.9275 0.7212 0.2464; neighbours 6 O at 2.04–2.25 Å
Li ×1 at 0.5274 0.7687 0.7465; neighbours 6 O at 1.99–2.29 Å
Li ×1 at 0.8953 0.0688 0.9726; neighbours 6 O at 1.98–2.31 Å
Li ×1 at 0.5901 0.3565 0.2421; neighbours 6 O at 2.06–2.45 Å
Li ×1 at 0.2164 0.3929 0.7463; neighbours 6 O at 1.98–2.27 Å
Fe ×1 at 0.9051 0.7445 0.5107; neighbours 6 O at 1.84–2.09 Å
Fe ×1 at 0.2334 0.3954 0.0092; neighbours 6 O at 1.85–1.89 Å
Fe ×1 at 0.5649 0.7355 0.0099; neighbours 6 O at 1.86–1.89 Å
Fe ×1 at 0.2467 0.0759 0.4760; neighbours 6 O at 1.91–2.19 Å
Fe ×1 at 0.5728 0.4002 0.5136; neighbours 6 O at 1.94–2.05 Å
O ×1 at 0.9018 0.6894 0.9016; neighbours 2 Fe at 1.87 Å, 3 Li at 2.01–2.29 Å
O ×1 at 0.5485 0.0613 0.1075; neighbours 2 Fe at 1.87 Å, 3 Li at 2.08–2.25 Å
O ×1 at 0.9059 0.4266 0.6118; neighbours 3 Fe at 1.84–2.19 Å, 2 Li at 1.98–2.25 Å
O ×1 at 0.5440 0.0737 0.6159; neighbours 3 Fe at 1.94–2.02 Å, 2 Li at 1.99–2.07 Å
O ×1 at 0.6106 0.7279 0.3953; neighbours 3 Fe at 1.89–2.05 Å, 2 Li at 2.11–2.45 Å
O ×1 at 0.8975 0.0610 0.3951; neighbours 3 Fe at 1.90–2.04 Å, 2 Li at 2.11–2.21 Å
O ×1 at 0.2507 0.4203 0.3857; neighbours 3 Fe at 1.91–2.09 Å, 2 Li at 2.07 Å
O ×1 at 0.2729 0.0704 0.9022; neighbours 2 Fe at 1.88 Å, 3 Li at 1.98–2.10 Å
O ×1 at 0.5196 0.4535 0.9006; neighbours 2 Fe at 1.88 Å, 3 Li at 2.02–2.27 Å
O ×1 at 0.8889 0.4328 0.1126; neighbours 2 Fe at 1.86–1.89 Å, 3 Li at 2.05–2.29 Å
O ×1 at 0.2647 0.6862 0.1122; neighbours 2 Fe at 1.85–1.88 Å, 3 Li at 2.04–2.31 Å
O ×1 at 0.2252 0.7393 0.6107; neighbours 3 Fe at 1.86–2.14 Å, 2 Li at 2.07–2.16 Å
Volume 209.1 Å³ per formula unit, formation energy -857 kcal/mol


Crystal structures (±3 kJ/mol per atom)

### Li3FeO4
Space group Fmm2 (No. 42), 32 atoms in the conventional cell
Cell: a = 5.833 Å, b = 7.909 Å, c = 5.935 Å
Li ×8 at 0.2500 0.7500 0.2505; neighbours 6 O at 1.98–2.15 Å
Li ×4 at 0.0000 0.0000 0.5081; neighbours 6 O at 2.07–2.24 Å
Fe ×4 at 0.5000 0.5000 0.0473; neighbours 6 O at 1.74–2.44 Å
O ×8 at 0.2298 0.0000 0.2339; neighbours 2 Fe at 1.74–2.44 Å, 4 Li at 1.98–2.11 Å
O ×8 at 0.0000 0.7171 0.4884; neighbours 1 Fe at 1.75 Å, 5 Li at 2.05–2.24 Å
Volume 68.4 Å³ per formula unit, formation energy -1330 kJ/mol

### Li3Fe2O6
Space group Pnn2 (No. 34), 22 atoms in the conventional cell
Cell: a = 4.774 Å, b = 4.794 Å, c = 8.097 Å
Li ×2 at 0.5000 0.5000 0.7747; neighbours 6 O at 2.03–2.09 Å
Li ×2 at 0.5000 0.5000 0.0681; neighbours 6 O at 1.99–2.08 Å
Li ×2 at 0.5000 0.0000 0.7195; neighbours 6 O at 1.99–2.13 Å
Fe ×2 at 0.5000 0.0000 0.1024; neighbours 6 O at 1.82–1.91 Å
Fe ×2 at 0.5000 0.5000 0.4126; neighbours 6 O at 1.84–1.91 Å
O ×4 at 0.6503 0.2592 0.2505; neighbours 2 Fe at 1.87–1.89 Å, 3 Li at 2.01–2.09 Å
O ×4 at 0.6744 0.2055 0.9286; neighbours 2 Fe at 1.84–1.91 Å, 3 Li at 1.99–2.13 Å
O ×4 at 0.6807 0.2934 0.5831; neighbours 2 Fe at 1.82–1.91 Å, 3 Li at 1.99–2.08 Å
Volume 92.7 Å³ per formula unit, formation energy -1742 kJ/mol

### LiFe3O6
Space group C2/m (No. 12), 20 atoms in the conventional cell
Cell: a = 4.970 Å, b = 8.550 Å, c = 5.082 Å, β = 107.64 °
Li ×2 at 0.0000 0.0000 0.0000; neighbours 6 O at 2.04–2.20 Å
Fe ×2 at 0.5000 0.0000 0.5000; neighbours 6 O at 1.98–2.05 Å
Fe ×4 at 0.5000 0.6681 0.5000; neighbours 6 O at 1.86–1.92 Å
O ×8 at 0.2547 0.1703 0.2957; neighbours 3 Fe at 1.86–1.98 Å, 1 Li at 2.20 Å
O ×4 at 0.7943 0.0000 0.2909; neighbours 3 Fe at 1.89–2.05 Å, 1 Li at 2.04 Å
Volume 102.9 Å³ per formula unit, formation energy -1413 kJ/mol

### Li7Fe3O8
Space group P-1 (No. 2), 36 atoms in the conventional cell
Cell: a = 5.248 Å, b = 7.673 Å, c = 10.293 Å, α = 107.24 °, β = 96.56 °, γ = 108.91 °
Li ×2 at 0.7896 0.0960 0.0514; neighbours 5 O at 1.98–2.28 Å
Li ×2 at 0.2503 0.5831 0.0644; neighbours 4 O at 1.89–2.17 Å
Li ×2 at 0.0811 0.1917 0.3457; neighbours 5 O at 2.04–2.22 Å
Li ×2 at 0.0146 0.5127 0.2642; neighbours 4 O at 1.91–2.08 Å
Li ×2 at 0.7713 0.3729 0.4329; neighbours 4 O at 1.90–1.97 Å
Li ×2 at 0.5038 0.0280 0.2663; neighbours 4 O at 1.95–2.16 Å
Li ×2 at 0.7616 0.0929 0.5134; neighbours 4 O at 1.96–2.10 Å
Fe ×2 at 0.4496 0.2780 0.1518; neighbours 4 O at 1.84–1.92 Å
Fe ×2 at 0.8637 0.8316 0.1569; neighbours 4 O at 1.79–1.90 Å
Fe ×2 at 0.6458 0.7112 0.3903; neighbours 4 O at 1.84–1.90 Å
O ×2 at 0.1549 0.0488 0.1479; neighbours 2 Fe at 1.90–1.92 Å, 4 Li at 2.13–2.24 Å
O ×2 at 0.7583 0.2528 0.2357; neighbours 1 Fe at 1.84 Å, 5 Li at 1.92–2.18 Å
O ×2 at 0.5401 0.8098 0.0390; neighbours 2 Fe at 1.89 Å, 3 Li at 2.01–2.28 Å
O ×2 at 0.9294 0.6095 0.1208; neighbours 1 Fe at 1.79 Å, 3 Li at 1.89–1.93 Å
O ×2 at 0.3726 0.5007 0.2386; neighbours 2 Fe at 1.87–1.90 Å, 2 Li at 1.95–2.17 Å
O ×2 at 0.7930 0.9307 0.3334; neighbours 2 Fe at 1.88–1.90 Å, 3 Li at 1.96–2.04 Å
O ×2 at 0.4528 0.1654 0.4514; neighbours 1 Fe at 1.85 Å, 5 Li at 1.97–2.22 Å
O ×2 at 0.0633 0.3496 0.5458; neighbours 1 Fe at 1.84 Å, 5 Li at 1.90–2.09 Å
Volume 182.1 Å³ per formula unit, formation energy -3397 kJ/mol